Crystal structure (calculated, from a machine-learned potential, ±0.03 eV per atom)

### SiO2
Space group C2/m (No. 12), 48 atoms in the conventional cell
Cell: a = 22.392 Å, b = 2.798 Å, c = 15.880 Å, β = 134.82 °
Si ×4 at 0.3622 0.0000 0.1464; neighbours 4 O at 1.60–1.64 Å
Si ×4 at 0.7505 0.0000 0.8058; neighbours 4 O at 1.60–1.63 Å
Si ×4 at 0.2850 0.0000 0.4229; neighbours 4 O at 1.60–1.64 Å
Si ×4 at 0.4437 0.0000 0.6946; neighbours 4 O at 1.61–1.63 Å
O ×4 at 0.3334 0.5000 0.0724; neighbours 2 Si at 1.64 Å
O ×4 at 0.7602 0.5000 0.5932; neighbours 2 Si at 1.64 Å
O ×4 at 0.4628 0.0000 0.2516; neighbours 2 Si at 1.60 Å
O ×4 at 0.8024 0.5000 0.8684; neighbours 2 Si at 1.63 Å
O ×4 at 0.6207 0.0000 0.4474; neighbours 2 Si at 1.60 Å
O ×4 at 0.2899 0.0000 0.3272; neighbours 2 Si at 1.60 Å
O ×4 at 0.4319 0.5000 0.7346; neighbours 2 Si at 1.63 Å
O ×4 at 0.3261 0.0000 0.2046; neighbours 2 Si at 1.60 Å
Volume 44.1 Å³ per formula unit, formation energy −9.17 eV per formula unit